Relaxed crystal structures (calculated, machine-learned potential, ±0.03 eV per atom)

Li2CoFe3O8
Space group P4_32_12 (No. 96), 56 atoms in the conventional cell
Cell: a = 8.067 Å, c = 8.106 Å
Li ×8 at 0.5001 0.7492 0.8756
Fe ×8 at 0.8802 0.6264 0.7456
Fe ×4 at 0.6201 0.3799 0.7500
Co ×4 at 0.1305 0.8695 0.7500
O ×8 at 0.1157 0.6349 0.7624
O ×8 at 0.8940 0.8564 0.7533
O ×8 at 0.6061 0.1268 0.7696
O ×8 at 0.6467 0.6239 0.7349
Volume 131.9 Å³ per formula unit, formation energy −22.76 eV per formula unit

Li2Co2FeO6
Space group C2/m (No. 12), 44 atoms in the conventional cell
Cell: a = 4.798 Å, b = 8.388 Å, c = 9.745 Å, β = 99.22 °
Li ×8 at 0.0889 0.8318 0.2551
Fe ×2 at 0.5000 0.0000 0.0000
Fe ×2 at 0.5000 0.5000 0.5000
Co ×4 at 0.0000 0.8335 0.0000
Co ×4 at 0.5000 0.8351 0.5000
O ×4 at 0.8682 0.0000 0.1053
O ×4 at 0.2137 0.5000 0.6063
O ×8 at 0.3045 0.6706 0.3956
O ×8 at 0.1320 0.6681 0.8947
Volume 96.8 Å³ per formula unit, formation energy −17.64 eV per formula unit

Li3Co4FeO8
Space group C2/m (No. 12), 32 atoms in the conventional cell
Cell: a = 10.023 Å, b = 5.757 Å, c = 5.827 Å, β = 124.78 °
Li ×4 at 0.7500 0.7500 0.0000
Li ×2 at 0.0000 0.0000 0.0000
Fe ×2 at 0.0000 0.5000 0.5000
Co ×2 at 0.0000 0.5000 0.0000
Co ×2 at 0.0000 0.0000 0.5000
Co ×4 at 0.7500 0.7500 0.5000
O ×4 at 0.7451 0.0000 0.7221
O ×8 at 0.9859 0.2547 0.7315
O ×4 at 0.7494 0.5000 0.7213
Volume 138.1 Å³ per formula unit, formation energy −26.37 eV per formula unit

Li3CoFe3O8
Space group R-3m (No. 166), 45 atoms in the conventional cell
Cell: a = 5.814 Å, c = 14.318 Å
Li ×9 at 0.3333 0.1667 0.1667
Fe ×9 at 0.5000 0.0000 0.0000
Co ×3 at 0.0000 0.0000 0.0000
O ×18 at 0.5099 0.4901 0.2607
O ×6 at 0.0000 0.0000 0.2572
Volume 139.7 Å³ per formula unit, formation energy −26.28 eV per formula unit

Li6CoFe5O12
Space group C2/m (No. 12), 48 atoms in the conventional cell
Cell: a = 5.008 Å, b = 8.674 Å, c = 9.946 Å, β = 99.66 °
Li ×8 at 0.5807 0.3387 0.2583
Li ×4 at 0.4034 0.0000 0.7417
Fe ×2 at 0.5000 0.0000 0.0000
Fe ×4 at 0.5000 0.8333 0.5000
Fe ×4 at 0.5000 0.3327 0.0000
Co ×2 at 0.0000 0.0000 0.5000
O ×4 at 0.1282 0.0000 0.8844
O ×4 at 0.2842 0.0000 0.3894
O ×8 at 0.3720 0.1666 0.1160
O ×8 at 0.8026 0.8395 0.3894
Volume 213.0 Å³ per formula unit, formation energy −45.08 eV per formula unit

Li2Co3FeO8
Space group P4_332 (No. 212), 56 atoms in the conventional cell
Cell: a = 7.957 Å
Li ×8 at 0.7537 0.2463 0.7463
Fe ×4 at 0.8750 0.3750 0.1250
Co ×12 at 0.6266 0.3766 0.3750
O ×24 at 0.6403 0.3656 0.1369
O ×8 at 0.1405 0.3595 0.6405
Volume 125.9 Å³ per formula unit, formation energy −21.63 eV per formula unit